## Crystal structures (calculated, from a machine-learned potential, ±3 kJ/mol per atom)

### Sc2CO
Space group R-3m (No. 166), 12 atoms in the conventional cell
Cell: a = 3.232 Å, c = 15.797 Å
Sc ×6; neighbours 3 C at 2.25 Å, 3 O at 2.32 Å
C ×3; neighbours 6 Sc at 2.25 Å
O ×3; neighbours 6 Sc at 2.32 Å
Volume 47.6 Å³ per formula unit, formation energy -834 kJ/mol
Same arrangement of atoms: Eu2SeS, U2TeSe, AgTmS2, NaTbSe2

---

### Ag2MgLa2Ti3O10
Space group Pmm2 (No. 25), 18 atoms in the conventional cell
Cell: a = 3.838 Å, b = 15.608 Å, c = 3.840 Å
La ×2; neighbours 12 O at 2.51–2.86 Å
Mg ×1; neighbours 2 O at 1.97 Å
Ti ×2; neighbours 6 O at 1.76–2.25 Å
Ti ×1; neighbours 6 O at 1.91 Å
Ag ×2; neighbours 2 O at 2.51 Å, 1 Ag at 2.62 Å
O ×2; neighbours 1 Ti at 1.76 Å, 1 Mg at 1.97 Å, 2 Ag at 2.51 Å
O ×2; neighbours 2 Ti at 1.96 Å, 2 La at 2.51 Å
O ×2; neighbours 2 Ti at 1.96 Å, 2 La at 2.51 Å
O ×2; neighbours 2 Ti at 1.91–2.25 Å, 4 La at 2.72 Å
O ×1; neighbours 2 Ti at 1.92 Å, 4 La at 2.86 Å
O ×1; neighbours 2 Ti at 1.92 Å, 4 La at 2.86 Å
Volume 230.0 Å³ per formula unit, formation energy -5068 kJ/mol